## Crystal structures (computed, from a machine-learned potential, ±0.05 eV/atom)

C3N
Space group Cm (No. 8), 16 atoms in the conventional cell
Cell: a = 7.038 Å, b = 2.502 Å, c = 9.205 Å, β = 111.62 °
C ×2 at 0.1442 0.5000 0.2434; neighbours 2 C at 1.31–1.47 Å
C ×2 at 0.4707 0.0000 0.2956; neighbours 1 N at 1.44 Å, 3 C at 1.47–1.53 Å
C ×2 at 0.3371 0.5000 0.2594; neighbours 3 C at 1.31–1.53 Å
C ×2 at 0.7407 0.5000 0.8017; neighbours 1 N at 1.25 Å, 2 C at 1.50 Å
C ×2 at 0.4155 0.0000 0.7451; neighbours 3 C at 1.42–1.50 Å
C ×2 at 0.5114 0.5000 0.7451; neighbours 3 C at 1.42–1.50 Å
N ×2 at 0.8098 0.5000 0.9475; neighbours 1 C at 1.25 Å
N ×2 at 0.5733 0.0000 0.4623; neighbours 1 C at 1.44 Å
Volume 37.7 Å³ per formula unit, formation energy 1.439 eV/atom

---

CN2
Space group Pbca (No. 61), 24 atoms in the conventional cell
Cell: a = 7.296 Å, b = 7.973 Å, c = 7.307 Å
C ×8 at 0.8555 0.1304 0.3736; neighbours 2 N at 1.23 Å
N ×8 at 0.7620 0.0368 0.2784; neighbours 1 C at 1.23 Å
N ×8 at 0.9508 0.2225 0.4691; neighbours 1 C at 1.23 Å
Volume 53.1 Å³ per formula unit, formation energy 1.514 eV/atom